# Relaxed crystal structure (computed, machine-learned potential, ±3 kJ/mol per atom)

Li2Co3O6
Space group Cmce (No. 64), 44 atoms in the conventional cell
Cell: a = 8.345 Å, b = 4.860 Å, c = 9.718 Å
Li ×8 at 0.7500 0.4080 0.2500; neighbours 4 O at 1.97–2.02 Å
Co ×4 at 0.5000 0.5000 0.5000; neighbours 6 O at 1.87–1.91 Å
Co ×8 at 0.8353 0.5000 0.5000; neighbours 6 O at 1.86–1.91 Å
O ×8 at 0.0000 0.1690 0.0983; neighbours 3 Co at 1.86 Å
O ×16 at 0.3315 0.6657 0.3968; neighbours 3 Co at 1.90 Å, 2 Li at 1.97–2.02 Å
Volume 98.5 Å³ per formula unit, formation energy -1604 kJ/mol